# Median bond lengths in relaxed crystals (computed, machine-learned potential)

| bond | neighbours | average length, median (Å) | average length, middle 80% (Å) | crystals | example |
| --- | --- | --- | --- | --- | --- |
| Bi(III)–Br | 6 | 2.81 | 2.80–2.86 | 21 | BiBr3 |

---

# Mixtures of solids and their lowest-energy products at 0 K

BiBr3 + TaBr5: no products of lower energy found

PrN + Zr ⟶ Pr + ZrN
Formation energies (eV): PrN -3.07; Zr 0.00; Pr 0.00; ZrN -3.77.
ΔE = 1×(0.00) + 1×(-3.77) − 1×(-3.07) − 1×(0.00) = -0.70 ± 0.3 eV

PdF4 + 2 Ba ⟶ Pd + 2 BaF2
Formation energies (eV): PdF4 -5.67; Ba 0.00; Pd 0.00; BaF2 -12.58.
ΔE = 1×(0.00) + 2×(-12.58) − 1×(-5.67) − 2×(0.00) = -19.49 ± 0.14 eV

HfF4 + ThF4: no products of lower energy found

K2S + 3 ZnS ⟶ K2Zn3S4
Formation energies (eV): K2S -3.761; ZnS -2.093; K2Zn3S4 -10.633.
ΔE = 1×(-10.633) − 1×(-3.761) − 3×(-2.093) ≈ -0.59 ± 0.2 eV

4 Rb2S + 23 Hg ⟶ 2 RbHg11 + Rb6HgS4
Formation energies (eV): Rb2S -3.636; Hg 0.000; RbHg11 -1.291; Rb6HgS4 -12.555.
ΔE = 2×(-1.291) + 1×(-12.555) − 4×(-3.636) − 23×(0.000) ≈ -0.59 ± 1.2 eV

---

# Crystal structures of MnC4NBr3 (±6 kJ/mol)

1) P1, 207.9 Å³ per formula unit, energy above the lowest 0.0 kJ/mol; a = 6.858 Å, b = 7.274 Å, c = 8.989 Å, α = 96.1 °, β = 111.0 °, γ = 90.2 °
   Mn: 1 C at 2.19–2.21 Å, 4 Br at 2.53–2.81 Å
   C: 1 to 3 C at 1.34–1.40 Å, 0 to 1 Mn at 2.19–2.21 Å, 0 to 1 N at 1.16 Å, 0 to 1 Br at 1.80 Å
   Br: 0 to 1 C at 1.80 Å, 0 to 2 Mn at 2.53–2.81 Å
   N: 1 C at 1.16 Å

2) P2_1, 164.1 Å³ per formula unit, energy above the lowest 685.4 kJ/mol; a = 7.376 Å, b = 6.607 Å, c = 7.491 Å, β = 116.0 °
   Mn: 6 Br at 2.58–2.79 Å
   C: 1 to 3 C at 1.47–1.51 Å, 1 N at 1.50–1.63 Å, 0 to 1 Br at 2.20 Å
   Br: 0 to 1 C at 2.20 Å, 2 Mn at 2.58–2.79 Å
   N: 4 C at 1.50–1.63 Å

3) P1, 182.2 Å³ per formula unit, energy above the lowest 743.3 kJ/mol; a = 6.254 Å, b = 8.176 Å, c = 8.227 Å, α = 119.7 °, β = 93.0 °, γ = 91.7 °
   Mn: 6 Br at 2.42–2.73 Å
   C: 0 to 1 N at 1.47 Å, 1 to 3 C at 1.49 Å
   Br: 2 Mn at 2.42–2.73 Å
   N: 3 C at 1.47 Å

---

# Relaxed crystal structures (±0.03 eV per atom)

### CNBr
Space group Pmmn (No. 59), 6 atoms in the conventional cell, origin choice 2
Cell: a = 3.996 Å, b = 5.638 Å, c = 5.792 Å
C ×2 at 0.2500 0.2500 0.0460; neighbours 1 N at 1.16 Å, 1 Br at 1.79 Å
Br ×2 at 0.2500 0.2500 0.3543; neighbours 1 C at 1.79 Å
N ×2 at 0.7500 0.7500 0.1544; neighbours 1 C at 1.16 Å
Volume 65.2 Å³ per formula unit, formation energy 1.47 eV per formula unit

### LiMn7O12
Space group Im-3 (No. 204), 40 atoms in the conventional cell
Cell: a = 7.249 Å
Li ×2 at 0.5000 0.5000 0.5000
Mn ×8 at 0.2500 0.2500 0.2500; neighbours 6 O at 1.93 Å
Mn ×6 at 0.0000 0.0000 0.5000; neighbours 8 O at 1.91–2.67 Å
O ×24 at 0.5000 0.1892 0.3166; neighbours 4 Mn at 1.91–2.67 Å
Volume 190.5 Å³ per formula unit, formation energy -39.48 eV per formula unit

### Na7SnS3O12F3
Space group P6_3mc (No. 186), 52 atoms in the conventional cell
Cell: a = 10.715 Å, c = 6.575 Å
Na ×6 at 0.6563 0.8281 0.0099; neighbours 7 O at 2.33–2.79 Å, 2 F at 2.61 Å
Na ×6 at 0.9378 0.4689 0.2269; neighbours 2 F at 2.30–2.37 Å, 6 O at 2.38–2.94 Å
Na ×2 at 0.0000 0.0000 0.8056; neighbours 6 O at 2.34–2.41 Å
Sn ×2 at 0.3333 0.6667 0.2473; neighbours 3 F at 2.07 Å
S ×6 at 0.1689 0.3379 0.4998; neighbours 4 O at 1.47 Å
O ×6 at 0.8150 0.9075 0.5628; neighbours 1 S at 1.48 Å, 4 Na at 2.34–2.79 Å
O ×12 at 0.3660 0.0707 0.8760; neighbours 1 S at 1.48 Å, 4 Na at 2.40–2.94 Å
O ×6 at 0.2167 0.7833 0.6782; neighbours 1 S at 1.47 Å, 3 Na at 2.33–2.38 Å
F ×6 at 0.8398 0.4199 0.5487; neighbours 1 Sn at 2.07 Å, 4 Na at 2.30–2.61 Å
Volume 326.9 Å³ per formula unit, formation energy -56.74 eV per formula unit

---

# Crystal structures of C2NBrO (±0.8 kcal/mol)

A) P-1, 93.4 Å³ per formula unit, energy above the lowest 0.3 kcal/mol
   C: 1 O at 1.19 Å, 1 C at 1.46 Å, 1 Br at 1.90 Å
   C: 1 N at 1.16 Å, 1 C at 1.46 Å
   Br: 1 C at 1.90 Å
   N: 1 C at 1.16 Å
   O: 1 C at 1.19 Å
B) P-1, 92.6 Å³ per formula unit, energy above the lowest 0.0 kcal/mol
   C: 1 O at 1.19 Å, 1 C at 1.46 Å, 1 Br at 1.89 Å
   C: 1 N at 1.16 Å, 1 C at 1.46 Å
   Br: 1 C at 1.89 Å
   N: 1 C at 1.16 Å
   O: 1 C at 1.19 Å

---

# Relaxed crystal structures (±0.05 eV per atom)

FeH14C3NBr3O2
Space group Pnma (No. 62), 96 atoms in the conventional cell
Cell: a = 17.006 Å, b = 7.570 Å, c = 8.164 Å
Fe ×4 at 0.5000 0.5000 0.5000; neighbours 2 O at 2.10 Å, 4 Br at 2.60–2.67 Å
H ×8 at 0.2708 0.0909 0.3887; neighbours 1 C at 1.09 Å
H ×8 at 0.0142 0.0991 0.3135; neighbours 1 O at 0.98 Å
H ×4 at 0.1278 0.7500 0.7608; neighbours 1 N at 1.03 Å
H ×4 at 0.7247 0.7500 0.0367; neighbours 1 C at 1.09 Å
H ×8 at 0.7822 0.9108 0.8001; neighbours 1 C at 1.09 Å
H ×8 at 0.1907 0.4733 0.7168; neighbours 1 C at 1.09 Å
H ×8 at 0.4562 0.9410 0.1912; neighbours 1 O at 0.98 Å
H ×8 at 0.6349 0.6320 0.0086; neighbours 1 C at 1.09 Å
C ×4 at 0.8323 0.2500 0.4761; neighbours 3 H at 1.09 Å, 1 N at 1.49 Å
C ×8 at 0.2758 0.0881 0.2561; neighbours 3 H at 1.09 Å, 1 N at 1.49 Å
Br ×4 at 0.1047 0.2500 0.0019; neighbours 2 Fe at 2.60 Å
Br ×4 at 0.3981 0.2500 0.5917; neighbours 2 Fe at 2.67 Å
Br ×4 at 0.5923 0.2500 0.0027
N ×4 at 0.3184 0.2500 0.2037; neighbours 1 H at 1.03 Å, 3 C at 1.49 Å
O ×8 at 0.0275 0.9541 0.7525; neighbours 2 H at 0.98 Å, 1 Fe at 2.10 Å
Volume 262.8 Å³ per formula unit, formation energy -13.61 eV per formula unit

---

FeH36C12S6Br3O6
Space group R-3 (No. 148), 192 atoms in the conventional cell
Cell: a = 10.719 Å, c = 21.007 Å
Fe ×3 at 0.6667 0.3333 0.3333; neighbours 6 O at 2.01 Å
H ×18 at 0.7354 0.7596 0.6819; neighbours 1 C at 1.09 Å
H ×18 at 0.8458 0.8040 0.6128; neighbours 1 C at 1.09 Å
H ×18 at 0.0493 0.2841 0.2956; neighbours 1 C at 1.09 Å
H ×18 at 0.6263 0.5775 0.5228; neighbours 1 C at 1.09 Å
H ×18 at 0.7375 0.7611 0.4966; neighbours 1 C at 1.09 Å
H ×18 at 0.5464 0.6710 0.4831; neighbours 1 C at 1.09 Å
C ×18 at 0.7406 0.7290 0.6331; neighbours 3 H at 1.09 Å, 1 S at 1.77 Å
C ×18 at 0.6319 0.6806 0.5146; neighbours 3 H at 1.09 Å, 1 S at 1.77 Å
S ×18 at 0.6107 0.7479 0.5884; neighbours 1 O at 1.54 Å, 2 C at 1.77 Å
Br ×6 at 0.0000 0.0000 0.2495
Br ×3 at 0.0000 0.0000 0.5000
O ×18 at 0.4650 0.6263 0.6136; neighbours 1 S at 1.54 Å, 1 Fe at 2.01 Å
Volume 696.7 Å³ per formula unit, formation energy -22.84 eV per formula unit

---

Fe3C8N8Br16
Space group P-1 (No. 2), 35 atoms in the conventional cell
Cell: a = 7.936 Å, b = 9.367 Å, c = 12.183 Å, α = 77.77 °, β = 88.11 °, γ = 88.76 °
Fe ×2 at 0.1292 0.7471 0.7858; neighbours 4 Br at 2.33–2.37 Å
Fe ×1 at 0.5000 0.5000 0.5000; neighbours 6 N at 1.92 Å
C ×2 at 0.6570 0.1901 0.5427; neighbours 1 N at 1.15 Å, 1 Br at 1.78 Å
C ×2 at 0.5536 0.1623 0.8508; neighbours 1 N at 1.16 Å, 1 Br at 1.79 Å
C ×2 at 0.8239 0.6341 0.3777; neighbours 1 N at 1.15 Å, 1 Br at 1.78 Å
C ×2 at 0.6154 0.5279 0.7328; neighbours 1 N at 1.15 Å, 1 Br at 1.78 Å
Br ×2 at 0.8116 0.4925 0.1191; neighbours 1 Fe at 2.34 Å
Br ×2 at 0.6832 0.5273 0.8706; neighbours 1 C at 1.78 Å
Br ×2 at 0.7567 0.0145 0.5729; neighbours 1 C at 1.78 Å
Br ×2 at 0.3578 0.1425 0.9286; neighbours 1 C at 1.79 Å
Br ×2 at 0.9722 0.8789 0.8963; neighbours 1 Fe at 2.33 Å
Br ×2 at 0.9764 0.7189 0.6278; neighbours 1 Fe at 2.37 Å
Br ×2 at 0.6183 0.1315 0.2678; neighbours 1 Fe at 2.33 Å
Br ×2 at 0.0058 0.7163 0.3032; neighbours 1 C at 1.78 Å
N ×2 at 0.3182 0.8211 0.1985; neighbours 1 C at 1.16 Å
N ×2 at 0.7058 0.5818 0.4266; neighbours 1 C at 1.15 Å, 1 Fe at 1.93 Å
N ×2 at 0.5749 0.5213 0.6440; neighbours 1 C at 1.15 Å, 1 Fe at 1.92 Å
N ×2 at 0.4024 0.6941 0.4745; neighbours 1 C at 1.15 Å, 1 Fe at 1.93 Å
Volume 884.5 Å³ per formula unit, formation energy 3.03 eV per formula unit

---

# Crystal structures of C2H8BrN (±1.9 kcal/mol)

1) C2/c, 123.0 Å³ per formula unit, relative energy 9.8 kcal/mol; a = 13.790 Å, b = 5.393 Å, c = 13.246 Å, β = 92.9 °
   H: 0 to 1 C at 1.09 Å, 0 to 1 N at 1.04 Å
   C: 3 H at 1.09 Å, 1 N at 1.48 Å
   N: 2 H at 1.04 Å, 2 C at 1.48 Å
2) P2_1/m, 113.1 Å³ per formula unit, relative energy 0.0 kcal/mol; a = 4.510 Å, b = 6.154 Å, c = 8.153 Å, β = 91.8 °
   H: 0 to 1 C at 1.09 Å, 0 to 1 N at 1.03 Å
   C: 2 to 3 H at 1.09 Å, 0 to 1 N at 1.49 Å, 1 C at 1.51 Å
   N: 3 H at 1.03 Å, 1 C at 1.49 Å

---

# Relaxed crystal structures (±0.03 eV per atom)

CBr3F
Space group Pnma (No. 62), 20 atoms in the conventional cell
Cell: a = 8.472 Å, b = 9.666 Å, c = 6.219 Å
C ×4; neighbours 1 F at 1.34 Å, 3 Br at 1.93 Å
Br ×4; neighbours 1 C at 1.93 Å
Br ×8; neighbours 1 C at 1.93 Å
F ×4; neighbours 1 C at 1.34 Å
Volume 127.3 Å³ per formula unit, formation energy -1.63 eV per formula unit

---

C18BrF13
Space group P-1 (No. 2), 64 atoms in the conventional cell
Cell: a = 7.220 Å, b = 10.390 Å, c = 11.350 Å, α = 81.18 °, β = 84.70 °, γ = 77.79 °
C ×2; neighbours 1 F at 1.33 Å, 2 C at 1.38 Å
C ×2; neighbours 1 F at 1.33 Å, 2 C at 1.38 Å
C ×2; neighbours 1 F at 1.32 Å, 2 C at 1.38 Å
C ×2; neighbours 3 C at 1.40–1.48 Å
C ×2; neighbours 1 F at 1.33 Å, 2 C at 1.38 Å
C ×2; neighbours 1 F at 1.33 Å, 2 C at 1.38 Å
C ×2; neighbours 1 F at 1.33 Å, 2 C at 1.39 Å
C ×2; neighbours 1 F at 1.33 Å, 2 C at 1.38 Å
C ×2; neighbours 1 F at 1.33 Å, 2 C at 1.38 Å
C ×2; neighbours 1 F at 1.33 Å, 2 C at 1.38 Å
C ×2; neighbours 1 F at 1.32 Å, 2 C at 1.38 Å
C ×2; neighbours 3 C at 1.39–1.48 Å
C ×2; neighbours 1 F at 1.32 Å, 2 C at 1.38 Å
C ×2; neighbours 1 F at 1.33 Å, 2 C at 1.38 Å
C ×2; neighbours 3 C at 1.39–1.48 Å
C ×2; neighbours 3 C at 1.39–1.48 Å
C ×2; neighbours 2 C at 1.39 Å, 1 Br at 1.88 Å
C ×2; neighbours 1 F at 1.33 Å, 2 C at 1.38 Å
Br ×2; neighbours 1 C at 1.88 Å
F ×2; neighbours 1 C at 1.33 Å
F ×2; neighbours 1 C at 1.32 Å
F ×2; neighbours 1 C at 1.32 Å
F ×2; neighbours 1 C at 1.33 Å
F ×2; neighbours 1 C at 1.33 Å
F ×2; neighbours 1 C at 1.33 Å
F ×2; neighbours 1 C at 1.33 Å
F ×2; neighbours 1 C at 1.33 Å
F ×2; neighbours 1 C at 1.33 Å
F ×2; neighbours 1 C at 1.33 Å
F ×2; neighbours 1 C at 1.33 Å
F ×2; neighbours 1 C at 1.32 Å
F ×2; neighbours 1 C at 1.33 Å
Volume 410.4 Å³ per formula unit, formation energy -21.94 eV per formula unit